Reactions of solids, 0 K (calculated, from a machine-learned potential)

TiO2 + 9 SnO2 ⟶ TiSn9O20
Formation energies (kJ/mol): TiO2 -948.74; SnO2 -578.45; TiSn9O20 -6123.85.
ΔE = 1×(-6123.85) − 1×(-948.74) − 9×(-578.45) ≈ 31 ± 50 kJ/mol

CsCl + 2 PdCl2 ⟶ CsPd2Cl5
Formation energies (kJ/mol): CsCl -444; PdCl2 -180; CsPd2Cl5 -830.
ΔE = 1×(-830) − 1×(-444) − 2×(-180) = -26 ± 6 kJ/mol

B2O3 + 3 BaO ⟶ Ba3B2O6
Formation energies (kJ/mol): B2O3 -1295; BaO -553; Ba3B2O6 -3326.
ΔE = 1×(-3326) − 1×(-1295) − 3×(-553) = -372 ± 18 kJ/mol

2 P2O5 + TiO2 ⟶ TiP4O12
Formation energies (kJ/mol): P2O5 -1522; TiO2 -949; TiP4O12 -4141.
ΔE = 1×(-4141) − 2×(-1522) − 1×(-949) = -148 ± 30 kJ/mol

P2O5 + 3 Sb2O3 ⟶ 2 Sb3PO7
Formation energies (kJ/mol): P2O5 -1521.9; Sb2O3 -714.8; Sb3PO7 -1855.2.
ΔE = 2×(-1855.2) − 1×(-1521.9) − 3×(-714.8) ≈ -44 ± 40 kJ/mol

WO3 + Pr2O3 ⟶ Pr2WO6
Formation energies (kJ/mol): WO3 -851; Pr2O3 -1798; Pr2WO6 -2815.
ΔE = 1×(-2815) − 1×(-851) − 1×(-1798) = -166 ± 14 kJ/mol